# Crystal structures (computed, from a machine-learned potential, ±0.05 eV per atom)

### H5BrO2
Space group P-1 (No. 2), 32 atoms in the conventional cell
Cell: a = 4.734 Å, b = 6.660 Å, c = 12.950 Å, α = 84.61 °, β = 83.66 °, γ = 81.06 °
H ×2 at 0.9132 0.7249 0.0826
H ×2 at 0.5885 0.7496 0.0569
H ×2 at 0.2523 0.4907 0.9155
H ×2 at 0.6696 0.1882 0.5726
H ×2 at 0.9043 0.1779 0.4372
H ×2 at 0.5797 0.1760 0.4310
H ×2 at 0.3519 0.6178 0.3483
H ×2 at 0.3217 0.8420 0.2928
H ×2 at 0.8485 0.2100 0.1224
H ×2 at 0.5578 0.3083 0.1794
Br ×2 at 0.1863 0.9137 0.1341
Br ×2 at 0.2396 0.3282 0.3275
O ×2 at 0.7752 0.6596 0.0490
O ×2 at 0.7369 0.1250 0.4741
O ×2 at 0.4040 0.7562 0.3518
O ×2 at 0.6872 0.3190 0.1156
Volume 99.9 Å³ per formula unit, formation energy -7.58 eV per formula unit

### DySi2
Space group P6/mmm (No. 191), 3 atoms in the conventional cell
Cell: a = 4.063 Å, c = 3.893 Å
Dy ×1 at 0.0000 0.0000 0.0000
Si ×2 at 0.3333 0.6667 0.5000
Volume 55.7 Å³ per formula unit, formation energy -1.67 eV per formula unit

### La2Sn5
Space group Cmmm (No. 65), 28 atoms in the conventional cell
Cell: a = 4.583 Å, b = 35.844 Å, c = 4.665 Å
La ×4 at 0.5000 0.7021 0.0000
La ×4 at 0.5000 0.5680 0.0000
Sn ×4 at 0.5000 0.7775 0.5000
Sn ×4 at 0.5000 0.8634 0.0000
Sn ×4 at 0.5000 0.6369 0.5000
Sn ×4 at 0.5000 0.9285 0.5000
Sn ×2 at 0.5000 0.0000 0.0000
Sn ×2 at 0.5000 0.5000 0.5000
Volume 191.6 Å³ per formula unit, formation energy -4.93 eV per formula unit